# BiPO4 polymorphs (calculated, machine-learned potential, ±7 meV/atom)

a) C2, 106.1 Å³ per formula unit, energy above the lowest 129 meV/atom
   Bi: 4 to 7 O at 2.15–2.90 Å
   P: 4 O at 1.51–1.61 Å
   O: 1 P at 1.51–1.61 Å, 1 to 2 Bi at 2.15–2.90 Å
b) P2_1/c, 72.7 Å³ per formula unit, energy above the lowest 1 meV/atom
   Bi: 8 O at 2.33–2.67 Å
   P: 4 O at 1.52–1.56 Å
   O: 1 P at 1.52–1.56 Å, 2 Bi at 2.33–2.67 Å
c) P2_1/m, 79.8 Å³ per formula unit, energy above the lowest 0 meV/atom
   Bi: 8 O at 2.15–2.92 Å
   P: 4 O at 1.53–1.55 Å
   O: 1 P at 1.53–1.55 Å, 2 Bi at 2.15–2.92 Å

# BiReO5 polymorphs (±5 kJ/mol)

1) P-1, 116.8 Å³ per formula unit, relative energy 0.0 kJ/mol
   Re: 4 O at 1.72–1.75 Å
   Bi: 5 O at 2.10–2.43 Å
   O: 0 to 1 Re at 1.72–1.75 Å, 0 to 3 Bi at 2.10–2.43 Å
2) Pca2_1, 123.8 Å³ per formula unit, relative energy 62.9 kJ/mol
   Re: 4 to 5 O at 1.70–2.69 Å
   Bi: 4 O at 2.04–2.42 Å
   O: 0 to 2 Re at 1.70–2.69 Å, 0 to 2 Bi at 2.04–2.42 Å

# BiS polymorphs (±0.3 kcal/mol)

1) C2/m, 49.8 Å³ per formula unit, energy above the lowest 2.2 kcal/mol; a = 5.896 Å, b = 5.776 Å, c = 6.002 Å, β = 102.9 °
   Bi (0.786, 0.000, 0.260): 6 S at 2.87–3.17 Å
   S (0.272, 0.000, 0.227): 6 Bi at 2.87–3.17 Å

2) P2/m, 51.1 Å³ per formula unit, energy above the lowest 0.0 kcal/mol; a = 5.803 Å, b = 15.210 Å, c = 5.870 Å, β = 99.3 °
   Bi (0.231, 0.101, 0.740): 5 S at 2.82–3.23 Å
   Bi (0.274, 0.300, 0.254): 6 S at 2.76–3.11 Å
   Bi (0.230, 0.500, 0.749): 6 S at 2.81–3.08 Å
   S (0.274, 0.119, 0.224): 5 Bi at 2.76–3.09 Å
   S (0.234, 0.313, 0.774): 6 Bi at 2.79–3.23 Å
   S (0.265, 0.500, 0.232): 6 Bi at 2.81–3.08 Å

3) C2/m, 50.9 Å³ per formula unit, energy above the lowest 0.3 kcal/mol; a = 5.833 Å, b = 36.074 Å, c = 7.512 Å, β = 129.5 °
   Bi (0.511, 0.042, 0.740): 5 S at 2.83–3.22 Å
   Bi (0.520, 0.209, 0.745): 6 S at 2.78–3.10 Å
   Bi (0.519, 0.374, 0.744): 6 S at 2.74–3.11 Å
   S (0.550, 0.450, 0.777): 5 Bi at 2.74–3.11 Å
   S (0.542, 0.132, 0.773): 6 Bi at 2.78–3.22 Å
   S (0.540, 0.290, 0.772): 6 Bi at 2.82–3.10 Å

# BiSbO5 polymorphs (±1.1 kcal/mol)

a) P2_1/c, 106.4 Å³ per formula unit, relative energy 18.1 kcal/mol
   Bi: 6 O at 2.03–2.42 Å
   Sb: 6 O at 1.97–2.11 Å
   O: 1 to 2 Sb at 1.97–2.11 Å, 1 to 2 Bi at 2.03–2.42 Å
b) P-1, 95.9 Å³ per formula unit, relative energy 0.0 kcal/mol
   Bi: 7 O at 2.02–2.65 Å
   Sb: 6 O at 1.92–2.10 Å
   O: 0 to 2 Sb at 1.92–2.10 Å, 0 to 2 Bi at 2.02–2.65 Å